# Crystal structure (calculated, machine-learned potential, ±0.05 eV per atom)

Ba3Y2N4
Space group Pnna (No. 52), 36 atoms in the conventional cell
Cell: a = 6.572 Å, b = 11.848 Å, c = 10.474 Å
Ba ×8; neighbours 5 N at 2.69–3.36 Å
Ba ×4; neighbours 6 N at 2.93–3.42 Å
Y ×4; neighbours 4 N at 2.24–2.27 Å
Y ×4; neighbours 4 N at 2.27–2.32 Å
N ×8; neighbours 2 Y at 2.24–2.32 Å, 4 Ba at 2.93–3.36 Å
N ×8; neighbours 2 Y at 2.27 Å, 4 Ba at 2.69–3.42 Å
Volume 203.9 Å³ per formula unit, formation energy -8.24 eV per formula unit